# Relaxed crystal structure (computed, ±1.2 kcal/mol per atom)

Pr3Ni36Ge16
Space group P422 (No. 89), 55 atoms in the conventional cell
Cell: a = 8.266 Å, c = 11.016 Å
Pr ×1; neighbours 8 Ge at 3.31 Å, 16 Ni at 3.37–3.42 Å
Pr ×1; neighbours 16 Ni at 3.33–3.41 Å, 8 Ge at 3.33 Å
Pr ×1; neighbours 16 Ni at 3.34–3.41 Å, 8 Ge at 3.36 Å
Ni ×8; neighbours 6 Ni at 2.39–2.65 Å, 4 Ge at 2.47–2.53 Å, 1 Pr at 3.33 Å
Ni ×8; neighbours 6 Ni at 2.39–2.65 Å, 4 Ge at 2.49–2.57 Å, 2 Pr at 3.34–3.37 Å
Ni ×4; neighbours 4 Ge at 2.37 Å, 8 Ni at 2.38–2.53 Å
Ni ×8; neighbours 8 Ni at 2.38–2.65 Å, 2 Ge at 2.44–2.47 Å, 1 Pr at 3.41 Å
Ni ×8; neighbours 8 Ni at 2.38–2.68 Å, 2 Ge at 2.46–2.51 Å, 2 Pr at 3.41–3.42 Å
Ge ×8; neighbours 7 Ni at 2.38–2.57 Å, 3 Ge at 2.60–2.69 Å, 1 Pr at 3.36 Å
Ge ×8; neighbours 7 Ni at 2.37–2.54 Å, 3 Ge at 2.63–2.69 Å, 2 Pr at 3.31–3.33 Å
Volume 752.8 Å³ per formula unit, formation energy −183 kcal/mol